Polymorphs of Pr4CrS7 (computed, from a machine-learned potential, ±7 meV/atom)

a) P2_1, 289.8 Å³ per formula unit, relative energy 130 meV/atom; a = 10.032 Å, b = 6.577 Å, c = 10.072 Å, β = 119.3 °
   Pr: 6 to 7 S at 2.72–3.33 Å
   Cr: 4 S at 2.37–2.42 Å
   S: 3 to 5 Pr at 2.72–3.33 Å, 0 to 1 Cr at 2.37–2.42 Å
b) P1, 280.6 Å³ per formula unit, relative energy 0 meV/atom; a = 6.858 Å, b = 9.518 Å, c = 9.831 Å, α = 61.1 °, β = 89.2 °, γ = 87.8 °
   Pr: 7 to 8 S at 2.67–3.84 Å
   Cr: 5 to 6 S at 2.42–3.03 Å
   S: 3 to 6 Pr at 2.67–3.84 Å, 0 to 2 Cr at 2.42–3.03 Å

Polymorphs of Pr5Ni19 (±4 kcal/mol)

a) R-3m, 345.1 Å³ per formula unit, relative energy 0.0 kcal/mol; a = 4.972 Å, c = 48.353 Å
   Pr: 12 to 18 Ni at 2.84–3.29 Å, 8 to 10 Pr at 3.22–4.97 Å
   Ni: 6 to 9 Ni at 2.44–2.87 Å, 3 to 6 Pr at 2.84–3.29 Å
b) P6_3/mmc, 345.1 Å³ per formula unit, relative energy 0.0 kcal/mol; a = 4.971 Å, c = 32.244 Å
   Pr: 12 to 18 Ni at 2.84–3.29 Å, 8 to 10 Pr at 3.22–4.97 Å
   Ni: 6 to 9 Ni at 2.44–2.87 Å, 3 to 6 Pr at 2.84–3.29 Å

Polymorphs of Pr5Sn3 (±7 meV/atom)

a) P6_3/mcm, 248.7 Å³ per formula unit, relative energy 16 meV/atom
   Pr: 6 Sn at 3.31 Å, 8 Pr at 3.34–3.93 Å
   Pr: 5 Sn at 3.18–3.60 Å, 10 Pr at 3.93–4.05 Å
   Sn: 9 Pr at 3.18–3.60 Å

b) I4/mcm, 237.0 Å³ per formula unit, relative energy 0 meV/atom
   Pr: 6 Sn at 3.27–3.53 Å, 9 Pr at 3.48–4.13 Å
   Pr: 10 Pr at 3.05–3.96 Å, 4 Sn at 3.22 Å
   Sn: 10 Pr at 3.22–3.53 Å
   Sn: 2 Sn at 3.05 Å, 8 Pr at 3.30 Å

Polymorphs of PrAgSi (±0.5 kcal/mol)

a) I4_1md, 67.2 Å³ per formula unit, relative energy 0.8 kcal/mol; a = 4.223 Å, c = 15.070 Å
   Pr (0.000, 0.500, 0.419): 6 Si at 3.23–3.31 Å, 6 Ag at 3.25–3.27 Å, 8 Pr at 4.22–4.32 Å
   Si (0.500, 0.000, 0.500): 3 Ag at 2.47–2.49 Å, 6 Pr at 3.23–3.31 Å
   Ag (0.500, 0.000, 0.334): 3 Si at 2.47–2.49 Å, 6 Pr at 3.25–3.27 Å

b) P-6m2, 66.0 Å³ per formula unit, relative energy 0.0 kcal/mol; a = 4.390 Å, c = 3.952 Å
   Pr (0.333, 0.667, 0.500): 6 Si at 3.21 Å, 6 Ag at 3.21 Å, 8 Pr at 3.95–4.39 Å
   Si (0.667, 0.333, 0.000): 3 Ag at 2.53 Å, 6 Pr at 3.21 Å
   Ag (0.000, 0.000, 0.000): 3 Si at 2.53 Å, 6 Pr at 3.21 Å

Polymorphs of PrAl22O34 (±7 meV/atom)

1) P1, 606.2 Å³ per formula unit, energy above the lowest 0 meV/atom; a = 5.575 Å, b = 9.657 Å, c = 11.698 Å, α = 74.3 °, β = 89.5 °, γ = 90.0 °
   Pr: 6 O at 2.59–2.86 Å
   Al: 4 to 6 O at 1.71–2.07 Å
   O: 2 to 4 Al at 1.71–2.07 Å, 0 to 1 Pr at 2.59–2.86 Å
2) P-1, 606.4 Å³ per formula unit, energy above the lowest 0 meV/atom; a = 9.685 Å, b = 11.149 Å, c = 11.686 Å, α = 76.2 °, β = 82.0 °, γ = 90.0 °
   Pr: 8 O at 2.52–2.87 Å
   Al: 4 to 6 O at 1.70–2.05 Å
   O: 2 to 4 Al at 1.70–2.05 Å, 0 to 1 Pr at 2.52–2.87 Å

Polymorphs of PrAl3

1) P6_3/mmc, 83.2 Å³ per formula unit, energy above the lowest 0 meV/atom
   Pr: 12 Al at 3.14–3.25 Å, 8 Pr at 4.38–4.59 Å
   Al: 6 Al at 2.76–2.80 Å, 4 Pr at 3.14–3.25 Å
2) Pm-3m, 81.8 Å³ per formula unit, energy above the lowest 73 meV/atom
   Pr: 12 Al at 3.07 Å, 6 Pr at 4.34 Å
   Al: 4 Pr at 3.07 Å